# Mixtures of solids and their lowest-energy products at 0 K (calculated, from a machine-learned potential)

4 ZnO + 2 Cr = 3 Zn + ZnCr2O4   -134 ± 19 kJ/mol
H2S + SnS: no products of lower energy found

---

ZnF2 + Cr = Zn + CrF2   -0.08 ± 0.08 eV
9 PtTe + 3 Tl2Te = PtTl2 + 4 Pt2TlTe3   -2.16 ± 0.8 eV
CoBr2 + Ca = Co + CaBr2   -4.86 ± 0.08 eV
Sb2Te3 + 2 Sc = 2 Sb + Sc2Te3   -6.58 ± 0.3 eV
TcO2 + Os: no products of lower energy found
Pm2Se3 + Fe: no products of lower energy found
HoCl3 + YCl3: no products of lower energy found
TmCl3 + SbCl5: no products of lower energy found

---

ThBr4 + FeBr3: no products of lower energy found
UTe3 + Li2Te: no products of lower energy found
PbS2 + BaS ⟶ BaS2 + PbS   -7 ± 3 kcal/mol
3 MgO + 3 Nd ⟶ Mg3Nd + Nd2O3   -11 ± 4 kcal/mol
2 LiCl + Eu ⟶ 2 Li + EuCl2   -1 ± 2 kcal/mol
7 USe3 + 9 Sn ⟶ 9 SnSe + U7Se12   -121 ± 30 kcal/mol